Crystal structures (computed, from a machine-learned potential, ±0.03 eV per atom)

### Mg3Al7Si4O22
Space group Amm2 (No. 38), 144 atoms in the conventional cell
Cell: a = 6.699 Å, b = 16.035 Å, c = 13.667 Å
Mg ×2 at 0.5000 0.5000 0.8542
Mg ×2 at 0.0000 0.5000 0.1490
Mg ×4 at 0.5000 0.3787 0.3622
Mg ×4 at 0.0000 0.3810 0.6320
Al ×4 at 0.5000 0.6861 0.8597
Al ×4 at 0.0000 0.6869 0.1384
Al ×8 at 0.2502 0.4037 0.0018
Al ×8 at 0.2516 0.7874 0.0026
Al ×4 at 0.5000 0.3153 0.1668
Si ×4 at 0.5000 0.5973 0.6491
Si ×4 at 0.0000 0.5986 0.3530
Si ×2 at 0.5000 0.5000 0.1592
Si ×2 at 0.0000 0.5000 0.8438
Si ×4 at 0.0000 0.3202 0.8297
O ×8 at 0.1982 0.8585 0.8995
O ×8 at 0.3016 0.8592 0.1044
O ×4 at 0.5000 0.7644 0.7733
O ×4 at 0.0000 0.2669 0.7334
O ×2 at 0.5000 0.5000 0.4058
O ×2 at 0.0000 0.5000 0.5934
O ×4 at 0.5000 0.5983 0.9543
O ×4 at 0.0000 0.5950 0.0450
O ×4 at 0.1999 0.5000 0.9107
O ×4 at 0.3026 0.5000 0.0877
O ×4 at 0.5000 0.7706 0.9581
O ×4 at 0.0000 0.7749 0.0443
O ×4 at 0.5000 0.4164 0.2204
O ×4 at 0.0000 0.4160 0.7792
O ×2 at 0.5000 0.5000 0.6228
O ×2 at 0.0000 0.5000 0.3747
O ×8 at 0.2001 0.6803 0.8990
O ×8 at 0.2833 0.6843 0.0927
O ×4 at 0.5000 0.5997 0.7690
O ×4 at 0.0000 0.6031 0.2323
Volume 367.0 Å³ per formula unit, formation energy −117.16 eV per formula unit

---

### CaV2P2O10
Space group Fdd2 (No. 43), 120 atoms in the conventional cell
Cell: a = 11.760 Å, b = 15.702 Å, c = 7.149 Å
Ca ×8 at 0.7500 0.7500 0.9978
V ×16 at 0.6403 0.6320 0.3943
P ×16 at 0.5006 0.7924 0.2534
O ×16 at 0.5143 0.6500 0.5821
O ×16 at 0.5020 0.9195 0.7560
O ×16 at 0.3537 0.9837 0.0215
O ×16 at 0.4877 0.6478 0.9209
O ×16 at 0.3930 0.7640 0.7350
Volume 165.0 Å³ per formula unit, formation energy −41.71 eV per formula unit

---

### Na3Ca3GePS5O24
Space group P1 (No. 1), 111 atoms in the conventional cell
Cell: a = 8.502 Å, b = 8.628 Å, c = 22.889 Å, α = 90.47 °, β = 90.13 °, γ = 119.40 °
Na: neighbours 5 to 8 O at 2.21–3.05 Å
Ca: neighbours 6 to 8 O at 2.19–3.06 Å
Ge: neighbours 6 O at 1.78–1.95 Å
P: neighbours 4 O at 1.50–1.60 Å
S: neighbours 4 O at 1.43–1.54 Å
O: neighbours 0 to 1 S at 1.43–1.54 Å, 0 to 2 Ca at 2.19–3.06 Å, 0 to 2 Na at 2.21–3.05 Å, 0 to 1 P at 1.50–1.60 Å, 0 to 1 Ge at 1.78–1.95 Å
Volume 487.6 Å³ per formula unit, formation energy −82.35 eV per formula unit

* * *

V4O5F7
Space group P1 (No. 1), 16 atoms in the conventional cell
Cell: a = 5.077 Å, b = 5.258 Å, c = 8.935 Å, α = 73.11 °, β = 89.91 °, γ = 61.21 °
V ×1 at 0.7465 0.4746 0.2556; neighbours 3 O at 1.62–2.00 Å, 3 F at 1.92–2.01 Å
V ×1 at 0.4774 0.0077 0.5016; neighbours 3 O at 1.64–2.02 Å, 3 F at 1.93–1.95 Å
V ×1 at 0.2842 0.5014 0.7618; neighbours 2 O at 1.63–1.65 Å, 4 F at 1.92–2.05 Å
V ×1 at 0.0351 0.9826 0.0027; neighbours 2 O at 1.62–2.16 Å, 4 F at 1.90–1.94 Å
O ×1 at 0.3929 0.7569 0.0797; neighbours 2 V at 1.62–2.00 Å
O ×1 at 0.4073 0.7386 0.6750; neighbours 2 V at 1.65–1.93 Å
O ×1 at 0.6268 0.2396 0.3366; neighbours 2 V at 1.62–2.02 Å
O ×1 at 0.5517 0.2632 0.9143; neighbours 2 V at 1.63–2.16 Å
O ×1 at 0.1265 0.2434 0.4093; neighbours 2 V at 1.64–1.97 Å
F ×1 at 0.9110 0.7448 0.5859; neighbours 2 V at 1.95–2.05 Å
F ×1 at 0.8914 0.7732 0.1659; neighbours 2 V at 1.93–2.01 Å
F ×1 at 0.9616 0.2780 0.1079; neighbours 2 V at 1.92 Å
F ×1 at 0.5495 0.7356 0.3807; neighbours 2 V at 1.92 Å
F ×1 at 0.4663 0.2473 0.6317; neighbours 2 V at 1.92 Å
F ×1 at 0.0084 0.7555 0.8719; neighbours 2 V at 1.92–1.94 Å
F ×1 at 0.0633 0.2576 0.8194; neighbours 2 V at 1.90–2.04 Å
Volume 197.3 Å³ per formula unit, formation energy -44.09 eV per formula unit

NdCO4
Space group P2_1/c (No. 14), 24 atoms in the conventional cell
Cell: a = 4.751 Å, b = 5.800 Å, c = 11.764 Å, β = 111.47 °
Nd ×4 at 0.1780 0.7427 0.9266; neighbours 9 O at 2.39–2.57 Å
C ×4 at 0.8174 0.7189 0.6365; neighbours 3 O at 1.27 Å
O ×4 at 0.3144 0.4035 0.0677; neighbours 3 Nd at 2.50–2.53 Å
O ×4 at 0.8967 0.8925 0.7085; neighbours 1 C at 1.28 Å, 2 Nd at 2.52–2.57 Å
O ×4 at 0.5737 0.6072 0.6181; neighbours 1 C at 1.27 Å, 2 Nd at 2.50–2.57 Å
O ×4 at 0.0098 0.3544 0.4184; neighbours 1 C at 1.29 Å, 2 Nd at 2.39–2.46 Å
Volume 75.4 Å³ per formula unit, formation energy -13.12 eV per formula unit